# Crystal structure (calculated, machine-learned potential, ±3 kJ/mol per atom)

### Cs4Ti3S14
Space group C2/c (No. 15), 84 atoms in the conventional cell
Cell: a = 21.192 Å, b = 8.390 Å, c = 13.567 Å, β = 113.54 °
Cs ×8 at 0.2061 0.8214 0.1140
Cs ×8 at 0.4389 0.7641 0.3493
Ti ×8 at 0.1673 0.7546 0.4176
Ti ×4 at 0.5000 0.2645 0.2500
S ×8 at 0.0411 0.8474 0.1130
S ×8 at 0.0683 0.5927 0.4161
S ×8 at 0.0846 0.9764 0.3706
S ×8 at 0.0968 0.6688 0.2149
S ×8 at 0.2794 0.7181 0.4009
S ×8 at 0.3272 0.5098 0.1572
S ×8 at 0.3525 0.9643 0.0985
Volume 552.8 Å³ per formula unit, formation energy -2388 kJ/mol

* * *

# Crystal structure (±0.03 eV/atom)

Cs2TiS3
Space group Cmcm (No. 63), 24 atoms in the conventional cell
Cell: a = 12.420 Å, b = 8.963 Å, c = 6.511 Å
Cs ×8; neighbours 8 S at 3.45–4.53 Å
Ti ×4; neighbours 5 S at 2.22–2.40 Å
S ×8; neighbours 2 Ti at 2.40 Å, 4 Cs at 3.45 Å
S ×4; neighbours 1 Ti at 2.22 Å, 8 Cs at 3.57–4.53 Å
Volume 181.2 Å³ per formula unit, formation energy -1.593 eV/atom